## Polymorphs of H13N3S2O8 (computed, from a machine-learned potential, ±4 kcal/mol)

a) P-1, 218.9 Å³ per formula unit, energy above the lowest 0.0 kcal/mol; a = 8.219 Å, b = 10.091 Å, c = 11.457 Å, α = 90.5 °, β = 109.9 °, γ = 100.5 °
   H: 0 to 1 N at 1.02–1.03 Å, 0 to 1 O at 1.01 Å
   S: 4 O at 1.45–1.57 Å
   N: 4 H at 1.02–1.03 Å
   O: 1 S at 1.45–1.57 Å, 0 to 1 H at 1.01 Å

b) Cc, 216.7 Å³ per formula unit, energy above the lowest 1.1 kcal/mol; a = 15.405 Å, b = 5.679 Å, c = 10.086 Å, β = 100.7 °
   H: 0 to 1 N at 1.02 Å, 0 to 1 O at 1.01 Å
   S: 4 O at 1.45–1.57 Å
   N: 4 H at 1.02 Å
   O: 1 S at 1.45–1.57 Å, 0 to 1 H at 1.01 Å

c) P2/c, 219.5 Å³ per formula unit, energy above the lowest 0.9 kcal/mol; a = 10.033 Å, b = 5.777 Å, c = 16.592 Å, β = 114.1 °
   H: 0 to 1 O at 1.02 Å, 0 to 1 N at 1.02–1.03 Å
   S: 4 O at 1.45–1.56 Å
   N: 4 H at 1.02–1.03 Å
   O: 0 to 1 H at 1.02 Å, 1 S at 1.45–1.56 Å


## Polymorphs of H14B10S (±16 kJ/mol)

1) P2_12_12_1, 228.1 Å³ per formula unit, relative energy 0.0 kJ/mol; a = 6.929 Å, b = 11.401 Å, c = 11.550 Å
   B: 3 to 5 B at 1.73–1.97 Å, 0 to 1 S at 1.86 Å, 0 to 3 H at 1.18–1.33 Å
   H: 0 to 2 B at 1.18–1.33 Å, 0 to 1 S at 1.34 Å
   S: 1 H at 1.34 Å, 1 B at 1.86 Å
2) P2_12_12_1, 231.9 Å³ per formula unit, relative energy 10.9 kJ/mol; a = 6.995 Å, b = 10.602 Å, c = 12.506 Å
   B: 0 to 3 H at 1.18–1.34 Å, 3 to 5 B at 1.73–1.96 Å, 0 to 1 S at 1.87 Å
   H: 0 to 2 B at 1.18–1.34 Å, 0 to 1 S at 1.34 Å
   S: 1 H at 1.34 Å, 1 B at 1.87 Å


## Polymorphs of H14SiO4F6

1) P2_1/c, 226.7 Å³ per formula unit, relative energy 0.0 kJ/mol
   Si: 6 F at 1.69 Å
   H: 0 to 1 O at 0.97–1.03 Å
   O: 2 to 3 H at 0.97–1.03 Å
   F: 1 Si at 1.69 Å

2) P2_1/c, 227.4 Å³ per formula unit, relative energy 0.3 kJ/mol
   Si: 6 F at 1.69 Å
   H: 0 to 1 O at 0.97–1.03 Å, 0 to 1 H at 0.74 Å
   O: 2 to 3 H at 0.97–1.03 Å
   F: 1 Si at 1.69 Å


## Polymorphs of H16N6SO10 (±7 meV/atom)

1) P2_1/c, 278.1 Å³ per formula unit, relative energy 1 meV/atom; a = 9.879 Å, b = 11.119 Å, c = 10.448 Å, β = 104.3 °
   H: 1 N at 1.02 Å
   S: 4 O at 1.46–1.49 Å
   N: 0 to 4 H at 1.02 Å, 0 to 3 O at 1.24–1.26 Å
   O: 0 to 1 S at 1.46–1.49 Å, 0 to 1 N at 1.24–1.26 Å
2) P2_1/c, 275.8 Å³ per formula unit, relative energy 0 meV/atom; a = 10.193 Å, b = 11.111 Å, c = 10.039 Å, β = 104.0 °
   H: 1 N at 1.02 Å
   S: 4 O at 1.47–1.49 Å
   N: 0 to 4 H at 1.02 Å, 0 to 3 O at 1.24–1.27 Å
   O: 0 to 1 S at 1.47–1.49 Å, 0 to 1 N at 1.24–1.27 Å


## Polymorphs of H20N8SO13

1) P2_1, 353.8 Å³ per formula unit, relative energy 1 meV/atom; a = 9.812 Å, b = 5.862 Å, c = 12.318 Å, β = 93.0 °
   H: 1 N at 1.02 Å
   S: 4 O at 1.47–1.48 Å
   N: 0 to 3 O at 1.24–1.27 Å, 0 to 4 H at 1.02 Å
   O: 0 to 1 S at 1.47–1.48 Å, 0 to 1 N at 1.24–1.27 Å

2) P2_1, 354.0 Å³ per formula unit, relative energy 0 meV/atom; a = 9.788 Å, b = 5.906 Å, c = 12.266 Å, β = 93.1 °
   H: 1 N at 1.02 Å
   S: 4 O at 1.47–1.49 Å
   N: 0 to 3 O at 1.24–1.27 Å, 0 to 4 H at 1.02 Å
   O: 0 to 1 N at 1.24–1.27 Å, 0 to 1 S at 1.47–1.49 Å


## Polymorphs of H2O2 (±0.6 kcal/mol)

a) P4_12_12, 30.6 Å³ per formula unit, energy above the lowest 0.0 kcal/mol; a = 3.977 Å, c = 7.747 Å
   H (0.716, 0.048, 0.371): 1 O at 0.98 Å
   O (0.833, 0.924, 0.280): 1 H at 0.98 Å, 1 O at 1.44 Å

b) P4_12_12, 30.9 Å³ per formula unit, energy above the lowest 1.4 kcal/mol; a = 3.320 Å, c = 11.221 Å
   H (0.664, 0.205, 0.492): 1 O at 0.98 Å
   O (0.976, 0.779, 0.210): 1 H at 0.98 Å, 1 O at 1.45 Å